Crystal structures (calculated, ±0.05 eV/atom)

### Rb2GeS3
Space group C2/m (No. 12), 24 atoms in the conventional cell
Cell: a = 13.374 Å, b = 6.825 Å, c = 9.574 Å, β = 125.31 °
Rb ×4 at 0.5811 0.5000 0.3631; neighbours 7 S at 3.23–3.45 Å
Rb ×4 at 0.6917 0.0000 0.8128; neighbours 9 S at 3.34–4.23 Å
Ge ×4 at 0.8801 0.5000 0.8150; neighbours 4 S at 2.15–2.29 Å
S ×4 at 0.6145 0.0000 0.4054; neighbours 1 Ge at 2.15 Å, 5 Rb at 3.33–3.43 Å
S ×4 at 0.2959 0.5000 0.2245; neighbours 1 Ge at 2.16 Å, 5 Rb at 3.23–3.44 Å
S ×4 at 0.5000 0.7549 0.0000; neighbours 2 Ge at 2.29 Å, 6 Rb at 3.45–4.23 Å
Volume 178.3 Å³ per formula unit, formation energy −1.140 eV/atom

### Rb2Ge2Se5
Space group C2/c (No. 15), 72 atoms in the conventional cell
Cell: a = 15.998 Å, b = 15.968 Å, c = 9.324 Å, β = 106.43 °
Rb ×8 at 0.6561 0.1336 0.8890; neighbours 9 Se at 3.40–4.18 Å
Rb ×8 at 0.1356 0.9247 0.6207; neighbours 9 Se at 3.36–4.06 Å
Ge ×8 at 0.6061 0.1274 0.4093; neighbours 4 Se at 2.26–2.39 Å
Ge ×8 at 0.4316 0.7018 0.8840; neighbours 4 Se at 2.26–2.37 Å
Se ×8 at 0.6780 0.2151 0.2741; neighbours 2 Ge at 2.36–2.39 Å, 3 Rb at 3.63–4.18 Å
Se ×8 at 0.4598 0.7838 0.4490; neighbours 2 Ge at 2.37 Å, 3 Rb at 3.44–3.64 Å
Se ×8 at 0.7097 0.0517 0.5728; neighbours 1 Ge at 2.26 Å, 4 Rb at 3.40–3.80 Å
Se ×8 at 0.1236 0.8785 0.9656; neighbours 1 Ge at 2.26 Å, 5 Rb at 3.36–4.06 Å
Se ×4 at 0.5000 0.3892 0.2500; neighbours 2 Ge at 2.37 Å, 4 Rb at 3.57–4.06 Å
Se ×4 at 0.5000 0.0397 0.2500; neighbours 2 Ge at 2.37 Å, 2 Rb at 3.71 Å
Volume 285.6 Å³ per formula unit, formation energy −0.817 eV/atom

### RbSmGeSe4
Space group P2_12_12_1 (No. 19), 28 atoms in the conventional cell
Cell: a = 6.724 Å, b = 6.983 Å, c = 17.577 Å
Rb ×4 at 0.5188 0.4945 0.0304; neighbours 9 Se at 3.35–4.38 Å
Sm ×4 at 0.7924 0.5208 0.2749; neighbours 7 Se at 2.95–3.08 Å
Ge ×4 at 0.7905 0.0153 0.6625; neighbours 4 Se at 2.31–2.35 Å
Se ×4 at 0.1018 0.5791 0.7132; neighbours 1 Ge at 2.34 Å, 2 Sm at 2.95–3.08 Å, 1 Rb at 3.35 Å
Se ×4 at 0.4444 0.7579 0.8598; neighbours 1 Ge at 2.35 Å, 2 Sm at 3.01–3.02 Å, 2 Rb at 3.55–3.86 Å
Se ×4 at 0.5621 0.4847 0.4183; neighbours 1 Ge at 2.31 Å, 1 Sm at 2.97 Å, 4 Rb at 3.44–4.38 Å
Se ×4 at 0.0966 0.7608 0.3531; neighbours 1 Ge at 2.34 Å, 2 Sm at 2.98 Å, 2 Rb at 3.67 Å
Volume 206.3 Å³ per formula unit, formation energy −1.330 eV/atom

### Rb14ZnGe16
Space group Pmn2_1 (No. 31), 62 atoms in the conventional cell
Cell: a = 20.709 Å, b = 7.179 Å, c = 14.365 Å
Rb ×4 at 0.5904 0.4620 0.8892; neighbours 6 Ge at 3.43–3.78 Å, 7 Rb at 3.74–5.03 Å, 2 Zn at 3.97–4.13 Å
Rb ×4 at 0.6448 0.4333 0.6352; neighbours 8 Ge at 3.51–4.20 Å, 8 Rb at 3.61–4.91 Å
Rb ×4 at 0.6544 0.6990 0.1352; neighbours 7 Ge at 3.45–3.69 Å, 8 Rb at 3.94–5.30 Å
Rb ×4 at 0.6574 0.9537 0.8154; neighbours 1 Zn at 3.41 Å, 7 Ge at 3.43–3.80 Å, 9 Rb at 3.94–5.30 Å
Rb ×4 at 0.7483 0.8553 0.5444; neighbours 7 Ge at 3.40–4.12 Å, 8 Rb at 3.93–4.85 Å
Rb ×4 at 0.8868 0.9836 0.8681; neighbours 7 Ge at 3.45–3.93 Å, 9 Rb at 3.95–5.37 Å
Rb ×2 at 0.5000 0.5388 0.5056; neighbours 6 Ge at 3.47–4.21 Å, 7 Rb at 3.61–4.84 Å
Rb ×2 at 0.5000 0.4196 0.2134; neighbours 7 Ge at 3.46–3.83 Å, 9 Rb at 3.94–5.37 Å
Zn ×2 at 0.5000 0.9742 0.8856; neighbours 5 Ge at 2.57–2.65 Å, 6 Rb at 3.41–4.13 Å
Ge ×2 at 0.5000 0.9458 0.1704; neighbours 3 Ge at 2.48–2.53 Å, 6 Rb at 3.46–3.83 Å
Ge ×2 at 0.5000 0.7542 0.0265; neighbours 3 Ge at 2.48–2.67 Å, 1 Zn at 2.57 Å, 5 Rb at 3.43–3.60 Å
Ge ×4 at 0.9357 0.9247 0.5354; neighbours 3 Ge at 2.53–2.67 Å, 1 Zn at 2.63 Å, 5 Rb at 3.52–3.91 Å
Ge ×2 at 0.5000 0.7764 0.7297; neighbours 3 Ge at 2.56–2.73 Å, 1 Zn at 2.65 Å, 7 Rb at 3.64–4.11 Å
Ge ×2 at 0.5000 0.1572 0.7281; neighbours 3 Ge at 2.55–2.73 Å, 1 Zn at 2.62 Å, 7 Rb at 3.69–4.21 Å
Ge ×4 at 0.5629 0.9658 0.6094; neighbours 3 Ge at 2.55–2.61 Å, 6 Rb at 3.55–4.20 Å
Ge ×4 at 0.8603 0.4828 0.8732; neighbours 3 Ge at 2.55–2.57 Å, 7 Rb at 3.47–4.12 Å
Ge ×4 at 0.7585 0.6423 0.9383; neighbours 3 Ge at 2.56–2.58 Å, 7 Rb at 3.51–3.92 Å
Ge ×4 at 0.7491 0.3534 0.8322; neighbours 3 Ge at 2.55–2.58 Å, 6 Rb at 3.40–3.93 Å
Ge ×4 at 0.7848 0.6656 0.7644; neighbours 3 Ge at 2.55–2.57 Å, 5 Rb at 3.43–3.83 Å
Volume 1067.8 Å³ per formula unit, formation energy −0.200 eV/atom